## Crystal structure (calculated, from a machine-learned potential, ±1.2 kcal/mol per atom)

AgIn2
Space group I4/mcm (No. 140), 12 atoms in the conventional cell
Cell: a = 6.807 Å, c = 5.575 Å
In ×8 at 0.6550 0.1550 0.0000
Ag ×4 at 0.0000 0.0000 0.7500
Volume 64.6 Å³ per formula unit, formation energy -5 kcal/mol